## Lowest-energy products of mixtures of solids, 0 K (computed, from a machine-learned potential)

3 Re2O7 + 14 In = 6 Re + 7 In2O3   -2640 ± 80 kJ/mol
PbF4 + 2 Sn = Pb + 2 SnF2   -463 ± 13 kJ/mol

* * *

ReO2 + 2 Ca ⟶ Re + 2 CaO
Formation energies (kJ/mol): ReO2 -446; Ca 0; Re 0; CaO -635.
ΔE = 1×(0) + 2×(-635) − 1×(-446) − 2×(0) = -824 ± 10 kJ/mol

4 PBr5 + 5 Th ⟶ 4 P + 5 ThBr4
Formation energies (kJ/mol): PBr5 -191.3; Th 0.0; P 0.0; ThBr4 -946.4.
ΔE = 4×(0.0) + 5×(-946.4) − 4×(-191.3) − 5×(0.0) ≈ -3967 ± 60 kJ/mol

DyCl3 + SnCl2: no products of lower energy found

WTe2 + CrTe3: no products of lower energy found

TlCl3 + GeCl4: no products of lower energy found

UTe3 + 3 Ca ⟶ U + 3 CaTe
Formation energies (kJ/mol): UTe3 -326.6; Ca 0.0; U 0.0; CaTe -365.5.
ΔE = 1×(0.0) + 3×(-365.5) − 1×(-326.6) − 3×(0.0) ≈ -770 ± 30 kJ/mol